Lowest-energy products of mixtures of solids, 0 K (calculated, from a machine-learned potential)

6 Tl2O + 2 Mo → 10 Tl + MoO2 + Tl2MoO4
Formation energies (kcal/mol): Tl2O -39; Mo 0; Tl 0; MoO2 -141; Tl2MoO4 -248.
ΔE = 10×(0) + 1×(-141) + 1×(-248) − 6×(-39) − 2×(0) = -155 ± 9 kcal/mol

PbF2 + Co → Pb + CoF2
Formation energies (kcal/mol): PbF2 -161; Co 0; Pb 0; CoF2 -161.
ΔE = 1×(0) + 1×(-161) − 1×(-161) − 1×(0) = 0 ± 1.8 kcal/mol

HoI3 + SnI2: no products of lower energy found

ZrTe2 + CaTe: no products of lower energy found

HgSe + Ag2Se: no products of lower energy found

HoN + Eu: no products of lower energy found

---

Tl2O3 + 2 La = 2 Tl + La2O3   -331 ± 3 kcal/mol
5 GeSe + 3 Sm2Se3 = 2 Ge + Sm6Ge3Se14   -5 ± 20 kcal/mol
3 NbI5 + 3 Ta = Nb3I8 + Ta3I7   -94 ± 10 kcal/mol
EuN + SmN: no products of lower energy found
3 HgSe + 2 Ho = 3 Hg + Ho2Se3   -210 ± 7 kcal/mol
TiTe2 + Tl2Te: no products of lower energy found

---

Polymorphs of TlO (±7 meV/atom)

a) Cmce, 31.7 Å³ per formula unit, energy above the lowest 0 meV/atom
   Tl: 5 O at 2.17–2.88 Å, 1 Tl at 2.71 Å
   O: 5 Tl at 2.17–2.88 Å
b) F-43m, 37.5 Å³ per formula unit, energy above the lowest 184 meV/atom
   Tl: 4 O at 2.30 Å
   O: 4 Tl at 2.30 Å

---

Lowest-energy products of mixtures of solids, 0 K

3 Tl2O + 2 Sm → 6 Tl + Sm2O3   -13.79 ± 0.2 eV
MnF4 + ReF7: no products of lower energy found

---

Tl2O3 + 2 Ac -> 2 Tl + Ac2O3   -324 ± 3 kcal/mol
PuTe2 + UTe3: no products of lower energy found

---

2 Tl2O3 + 3 Ti → 4 Tl + 3 TiO2   -2028 ± 20 kJ/mol
3 NiSe + 2 Sc → 3 Ni + Sc2Se3   -715 ± 30 kJ/mol
EuI2 + ScI3: no products of lower energy found
ThO2 + Nd: no products of lower energy found
YCl3 + AcCl3: no products of lower energy found
OsSe2 + TiSe2: no products of lower energy found

---

Crystal structures (±0.03 eV/atom)

### Tl4O3
Space group P2_1/m (No. 11), 14 atoms in the conventional cell
Cell: a = 7.577 Å, b = 3.452 Å, c = 10.823 Å, β = 109.24 °
Tl ×2; neighbours 6 O at 2.21–2.34 Å
Tl ×2; neighbours 5 O at 2.38–2.95 Å
Tl ×2; neighbours 3 O at 2.48–2.62 Å
Tl ×2; neighbours 3 O at 2.50–2.64 Å
O ×2; neighbours 6 Tl at 2.28–2.95 Å
O ×2; neighbours 5 Tl at 2.21–2.50 Å
O ×2; neighbours 6 Tl at 2.26–2.75 Å
Volume 133.6 Å³ per formula unit, formation energy -0.686 eV/atom

---

### Tl2O3
Space group P-3m1 (No. 164), 5 atoms in the conventional cell
Cell: a = 3.512 Å, c = 6.299 Å
Tl ×2; neighbours 7 O at 2.15–2.64 Å
O ×1; neighbours 6 Tl at 2.50 Å
O ×2; neighbours 4 Tl at 2.15–2.64 Å
Volume 67.3 Å³ per formula unit, formation energy -0.749 eV/atom

---

Lowest-energy products of mixtures of solids, 0 K

Tl2O + Yb2O3: no products of lower energy found
3 HgO + 2 Sm = 3 Hg + Sm2O3   -1549 ± 15 kJ/mol
ErCl3 + Ce = Er + CeCl3   -89 ± 10 kJ/mol
5 OsBr4 + 4 Nb = 5 Os + 4 NbBr5   -1842 ± 60 kJ/mol